## Crystal structure (computed, machine-learned potential, ±3 kJ/mol per atom)

AuCClO
Space group Cmcm (No. 63), 16 atoms in the conventional cell
Cell: a = 4.142 Å, b = 16.077 Å, c = 5.019 Å
Au ×4 at 0.5000 0.7389 0.2500; neighbours 1 C at 1.93 Å, 1 Cl at 2.26 Å
C ×4 at 0.5000 0.6192 0.2500; neighbours 1 O at 1.12 Å, 1 Au at 1.93 Å
Cl ×4 at 0.0000 0.6207 0.7500; neighbours 1 Au at 2.26 Å
O ×4 at 0.5000 0.5493 0.2500; neighbours 1 C at 1.12 Å
Volume 83.6 Å³ per formula unit, formation energy -199 kJ/mol

## Crystal structures (±0.05 eV/atom)

AuC5S4Cl4
Space group C2/m (No. 12), 56 atoms in the conventional cell
Cell: a = 15.807 Å, b = 9.375 Å, c = 8.630 Å, β = 99.56 °
Au ×4 at 0.6461 0.5000 0.6774; neighbours 4 Cl at 2.27–2.29 Å
C ×8 at 0.0793 0.4269 0.1910; neighbours 1 C at 1.37 Å, 2 S at 1.70–1.79 Å
C ×4 at 0.0198 0.5000 0.4302; neighbours 1 C at 1.45 Å, 2 S at 1.70 Å
C ×8 at 0.8436 0.8244 0.8596; neighbours 1 S at 1.66 Å
S ×8 at 0.1210 0.3236 0.0464; neighbours 2 C at 1.66–1.79 Å
S ×8 at 0.9567 0.6540 0.6563; neighbours 2 C at 1.70 Å
Cl ×4 at 0.5291 0.5000 0.8024; neighbours 1 Au at 2.29 Å
Cl ×8 at 0.8470 0.7573 0.3151; neighbours 1 Au at 2.28 Å
Cl ×4 at 0.7544 0.5000 0.5347; neighbours 1 Au at 2.27 Å
Volume 315.3 Å³ per formula unit, formation energy 0.685 eV/atom

AuCS2Cl3
Space group C2/c (No. 15), 56 atoms in the conventional cell
Cell: a = 14.840 Å, b = 10.201 Å, c = 10.519 Å, β = 121.02 °
Au ×8 at 0.3299 0.3801 0.4612; neighbours 2 Cl at 2.30 Å, 2 S at 2.31–2.32 Å
C ×8 at 0.9760 0.7218 0.4500; neighbours 1 Cl at 1.68 Å, 2 S at 1.68 Å
S ×8 at 0.1543 0.2952 0.6669; neighbours 1 C at 1.68 Å, 1 Au at 2.32 Å
S ×8 at 0.9916 0.8442 0.9266; neighbours 1 C at 1.68 Å, 1 Au at 2.31 Å
Cl ×8 at 0.8509 0.6105 0.6734; neighbours 1 Au at 2.30 Å
Cl ×8 at 0.9341 0.6255 0.0543; neighbours 1 C at 1.68 Å
Cl ×8 at 0.6581 0.4494 0.3875; neighbours 1 Au at 2.30 Å
Volume 170.6 Å³ per formula unit, formation energy -0.119 eV/atom

CoAu2C4N4
Space group P6_422 (No. 181), 66 atoms in the conventional cell
Cell: a = 8.269 Å, c = 21.290 Å
Co ×6 at 0.5000 0.0000 0.6261; neighbours 4 N at 1.96 Å
Au ×12 at 0.6844 0.6843 0.7929; neighbours 2 C at 1.98 Å, 2 Au at 3.05–3.13 Å
C ×12 at 0.6067 0.7850 0.7220; neighbours 1 N at 1.16 Å, 1 Au at 1.98 Å
C ×12 at 0.8173 0.5985 0.1375; neighbours 1 N at 1.16 Å, 1 Au at 1.98 Å
N ×12 at 0.8529 0.2879 0.0156; neighbours 1 C at 1.16 Å, 1 Co at 1.96 Å
N ×12 at 0.4447 0.1535 0.4306; neighbours 1 C at 1.16 Å, 1 Co at 1.96 Å
Volume 210.1 Å³ per formula unit, formation energy 0.369 eV/atom